Relaxed crystal structures (calculated, from a machine-learned potential, ±0.07 eV per atom)

LuThRu2
Space group Fm-3m (No. 225), 16 atoms in the conventional cell
Cell: a = 6.836 Å
Lu ×4 at 0.0000 0.0000 0.0000; neighbours 8 Ru at 2.96 Å, 6 Th at 3.42 Å
Th ×4 at 0.0000 0.0000 0.5000; neighbours 8 Ru at 2.96 Å, 6 Lu at 3.42 Å, 12 Th at 4.83 Å
Ru ×8 at 0.2500 0.2500 0.7500; neighbours 4 Th at 2.96 Å, 4 Lu at 2.96 Å, 6 Ru at 3.42 Å
Volume 79.9 Å³ per formula unit, formation energy -1.83 eV per formula unit

---

Na5Mg2Y2P3S3O24
Space group P1 (No. 1), 117 atoms in the conventional cell
Cell: a = 8.957 Å, b = 9.004 Å, c = 22.105 Å, α = 89.49 °, β = 89.52 °, γ = 60.24 °
Na: neighbours 5 to 8 O at 2.23–3.03 Å
Y: neighbours 6 to 7 O at 2.11–2.58 Å
Mg: neighbours 6 O at 1.99–2.43 Å
P: neighbours 4 O at 1.51–1.57 Å
S: neighbours 4 O at 1.45–1.49 Å
O: neighbours 0 to 1 P at 1.51–1.57 Å, 0 to 1 Mg at 1.99–2.43 Å, 0 to 1 S at 1.45–1.49 Å, 0 to 3 Na at 2.23–3.03 Å, 0 to 1 Y at 2.11–2.58 Å
Volume 515.8 Å³ per formula unit, formation energy -101.21 eV per formula unit

---

V3O4F2
Space group P1 (No. 1), 9 atoms in the conventional cell
Cell: a = 4.973 Å, b = 4.996 Å, c = 5.434 Å, α = 116.99 °, β = 91.22 °, γ = 118.71 °
V ×1 at 0.6527 0.3152 0.9383; neighbours 4 O at 1.81–1.88 Å, 2 F at 2.09–2.20 Å, 2 V at 2.76–2.87 Å
V ×1 at 0.8630 0.7280 0.5616; neighbours 4 O at 1.86–2.02 Å, 2 F at 2.11 Å, 1 V at 2.87 Å
V ×1 at 0.3576 0.6820 0.0103; neighbours 4 O at 1.89–2.02 Å, 2 F at 2.00–2.04 Å, 1 V at 2.76 Å
O ×1 at 0.9329 0.5344 0.7832; neighbours 3 V at 1.81–2.02 Å
O ×1 at 0.2482 0.1795 0.7560; neighbours 3 V at 1.86–2.00 Å
O ×1 at 0.5998 0.8770 0.7985; neighbours 3 V at 1.84–2.02 Å
O ×1 at 0.6911 0.7308 0.2379; neighbours 3 V at 1.88–1.95 Å
F ×1 at 0.4766 0.1883 0.2627; neighbours 3 V at 2.00–2.20 Å
F ×1 at 0.0710 0.5330 0.2472; neighbours 3 V at 2.04–2.11 Å
Volume 100.4 Å³ per formula unit, formation energy -23.81 eV per formula unit